## Relaxed crystal structures (computed, ±6 kJ/mol per atom)

Ti5Si
Space group R32 (No. 155), 18 atoms in the conventional cell
Cell: a = 5.049 Å, c = 13.302 Å
Ti ×6 at 0.3333 0.6667 0.8185; neighbours 12 Ti at 2.83–3.67 Å, 3 Si at 2.92 Å
Ti ×9 at 0.7257 0.0590 0.6667; neighbours 12 Ti at 2.69–3.67 Å, 2 Si at 2.71 Å
Si ×3 at 0.6667 0.3333 0.8333; neighbours 12 Ti at 2.71–2.92 Å
Volume 97.9 Å³ per formula unit, formation energy -155 kJ/mol
Same arrangement of atoms: MgLa5

Ti5Si4
Space group P4_12_12 (No. 92), 36 atoms in the conventional cell
Cell: a = 6.681 Å, c = 12.140 Å
Ti ×8 at 0.9960 0.1491 0.6220; neighbours 6 Si at 2.46–2.62 Å, 10 Ti at 2.83–3.58 Å
Ti ×8 at 0.0027 0.3442 0.2186; neighbours 7 Si at 2.59–2.87 Å, 11 Ti at 3.11–3.58 Å
Ti ×4 at 0.1709 0.1709 0.0000; neighbours 6 Si at 2.57–2.69 Å, 8 Ti at 2.83–3.11 Å
Si ×8 at 0.0442 0.3014 0.8136; neighbours 1 Si at 2.42 Å, 8 Ti at 2.49–2.86 Å
Si ×8 at 0.2942 0.3578 0.6726; neighbours 1 Si at 2.42 Å, 8 Ti at 2.46–2.87 Å
Volume 135.5 Å³ per formula unit, formation energy -672 kJ/mol
Same arrangement of atoms: Zr5Si4, Zr5Ge4, Hf5Si4

U2Ti3Si4
Space group P2_1/c (No. 14), 18 atoms in the conventional cell
Cell: a = 6.974 Å, b = 6.961 Å, c = 6.821 Å, β = 109.44 °
U ×4 at 0.1846 0.6650 0.0628; neighbours 7 Si at 2.80–3.04 Å, 8 Ti at 3.27–3.73 Å, 3 U at 3.34–3.61 Å
Ti ×4 at 0.7490 0.6732 0.2514; neighbours 6 Si at 2.57–2.66 Å, 4 Ti at 3.02–3.57 Å, 6 U at 3.27–3.73 Å
Ti ×2 at 0.5000 0.5000 0.5000; neighbours 6 Si at 2.68–2.75 Å, 4 Ti at 3.02–3.05 Å, 4 U at 3.27–3.33 Å
Si ×4 at 0.4956 0.8726 0.3690; neighbours 1 Si at 2.50 Å, 5 Ti at 2.58–2.74 Å, 3 U at 2.85–2.94 Å
Si ×4 at 0.9160 0.5409 0.6318; neighbours 1 Si at 2.52 Å, 4 Ti at 2.57–2.75 Å, 4 U at 2.80–3.04 Å
Volume 156.1 Å³ per formula unit, formation energy -608 kJ/mol

Ti3V3Si5
Space group Immm (No. 71), 44 atoms in the conventional cell
Cell: a = 5.135 Å, b = 8.083 Å, c = 15.191 Å
Ti ×4 at 0.0000 0.5000 0.6512; neighbours 7 Si at 2.61–2.87 Å, 4 Ti at 2.83 Å, 4 V at 3.28 Å
Ti ×8 at 0.7500 0.7500 0.7500; neighbours 6 Si at 2.50–2.76 Å, 4 Ti at 2.57–2.83 Å, 2 V at 2.83 Å
V ×8 at 0.0000 0.7802 0.9152; neighbours 6 Si at 2.53–2.69 Å, 4 V at 2.58–3.55 Å, 4 Ti at 2.83–3.28 Å
V ×4 at 0.7471 0.0000 0.5000; neighbours 6 Si at 2.53–2.74 Å, 6 V at 2.54–2.90 Å
Si ×4 at 0.0000 0.0000 0.7965; neighbours 6 Ti at 2.50–2.69 Å, 2 V at 2.53 Å
Si ×4 at 0.7605 0.5000 0.5000; neighbours 1 Si at 2.46 Å, 4 V at 2.57 Å, 2 Ti at 2.61 Å
Si ×4 at 0.0000 0.5000 0.8398; neighbours 4 V at 2.54–2.74 Å, 5 Ti at 2.76–2.87 Å
Si ×8 at 0.0000 0.8130 0.6028; neighbours 4 V at 2.53–2.69 Å, 3 Ti at 2.63 Å
Volume 157.6 Å³ per formula unit, formation energy -459 kJ/mol

YTiSi
Space group P4/nmm (No. 129), 6 atoms in the conventional cell, origin choice 2
Cell: a = 4.022 Å, c = 7.539 Å
Y ×2 at 0.7500 0.7500 0.3452; neighbours 5 Si at 2.95–3.13 Å, 4 Ti at 3.29 Å, 8 Y at 3.68–4.02 Å
Ti ×2 at 0.7500 0.2500 0.0000; neighbours 4 Si at 2.70 Å, 4 Ti at 2.84 Å, 4 Y at 3.29 Å
Si ×2 at 0.7500 0.7500 0.7609; neighbours 4 Ti at 2.70 Å, 5 Y at 2.95–3.13 Å
Volume 61.0 Å³ per formula unit, formation energy -207 kJ/mol

Zr2Ti3Si3
Space group P6_3/mcm (No. 193), 16 atoms in the conventional cell
Cell: a = 7.641 Å, c = 5.466 Å
Zr ×4 at 0.6667 0.3333 0.0000; neighbours 2 Zr at 2.73 Å, 6 Si at 2.75 Å, 6 Ti at 3.20 Å
Ti ×6 at 0.7454 0.7454 0.7500; neighbours 5 Si at 2.56–2.90 Å, 4 Zr at 3.20 Å, 6 Ti at 3.35 Å
Si ×6 at 0.3799 0.3799 0.7500; neighbours 5 Ti at 2.56–2.90 Å, 4 Zr at 2.75 Å
Volume 138.2 Å³ per formula unit, formation energy -509 kJ/mol
Same arrangement of atoms: Hf2Ti3Ga3, V2Mn3Si3, Sc2V3Si3, Sc3V2Si3

## Relaxed crystal structures (±1.2 kcal/mol per atom)

### Tl3Si
Space group Pm-3m (No. 221), 4 atoms in the conventional cell
Cell: a = 4.649 Å
Tl ×3 at 0.5000 0.0000 0.0000; neighbours 8 Tl at 3.29 Å
Si ×1 at 0.5000 0.5000 0.5000
Volume 100.5 Å³ per formula unit, formation energy 35 kcal/mol

### Tl3Si
Space group I4/mmm (No. 139), 8 atoms in the conventional cell
Cell: a = 5.238 Å, c = 7.345 Å
Tl ×4 at 0.5000 0.0000 0.7500; neighbours 4 Tl at 3.20 Å, 4 Si at 3.20 Å
Tl ×2 at 0.0000 0.0000 0.5000; neighbours 8 Tl at 3.20 Å
Si ×2 at 0.0000 0.0000 0.0000; neighbours 8 Tl at 3.20 Å
Volume 100.7 Å³ per formula unit, formation energy 34 kcal/mol

### Tm3Si
Space group P6_3/mmc (No. 194), 8 atoms in the conventional cell
Cell: a = 6.474 Å, c = 5.126 Å
Tm ×6 at 0.3470 0.1735 0.7500; neighbours 14 Tm at 3.10–4.66 Å, 4 Si at 3.13–3.24 Å
Si ×2 at 0.6667 0.3333 0.2500; neighbours 12 Tm at 3.13–3.24 Å
Volume 93.0 Å³ per formula unit, formation energy -26 kcal/mol

### TmSi3
Space group Pm-3m (No. 221), 4 atoms in the conventional cell
Cell: a = 4.059 Å
Tm ×1 at 0.5000 0.5000 0.5000; neighbours 12 Si at 2.87 Å, 6 Tm at 4.06 Å
Si ×3 at 0.5000 0.0000 0.0000; neighbours 4 Tm at 2.87 Å
Volume 66.9 Å³ per formula unit, formation energy -18 kcal/mol

### TmSi2
Space group P6/mmm (No. 191), 3 atoms in the conventional cell
Cell: a = 4.052 Å, c = 3.814 Å
Tm ×1 at 0.0000 0.0000 0.0000; neighbours 12 Si at 3.02 Å, 8 Tm at 3.81–4.05 Å
Si ×2 at 0.6667 0.3333 0.5000; neighbours 3 Si at 2.34 Å, 6 Tm at 3.02 Å
Volume 54.2 Å³ per formula unit, formation energy -34 kcal/mol

### TmSi
Space group Cmcm (No. 63), 8 atoms in the conventional cell
Cell: a = 4.171 Å, b = 10.307 Å, c = 3.774 Å
Tm ×4 at 0.0000 0.1407 0.7500; neighbours 7 Si at 2.89–3.07 Å, 10 Tm at 3.46–4.17 Å
Si ×4 at 0.0000 0.4223 0.7500; neighbours 2 Si at 2.48 Å, 7 Tm at 2.89–3.07 Å
Volume 40.6 Å³ per formula unit, formation energy -40 kcal/mol